Crystal structures (computed, ±3 kJ/mol per atom)

BaLa2Cl8
Space group C2/c (No. 15), 44 atoms in the conventional cell
Cell: a = 18.656 Å, b = 9.915 Å, c = 9.194 Å, β = 119.40 °
Ba ×4 at 0.0000 0.9975 0.7500; neighbours 8 Cl at 3.03–3.19 Å
La ×8 at 0.2157 0.7634 0.2161; neighbours 7 Cl at 2.78–2.93 Å
Cl ×8 at 0.1619 0.8241 0.8656; neighbours 2 La at 2.87–2.93 Å, 1 Ba at 3.17 Å
Cl ×8 at 0.0444 0.8139 0.0464; neighbours 1 La at 2.83 Å, 2 Ba at 3.03 Å
Cl ×8 at 0.1802 0.5105 0.6761; neighbours 2 La at 2.78–2.81 Å
Cl ×8 at 0.1639 0.8316 0.4609; neighbours 2 La at 2.86–2.93 Å, 1 Ba at 3.19 Å
Volume 370.4 Å³ per formula unit, formation energy -2915 kJ/mol

MgNi8Ti8O24
Space group P1 (No. 1), 41 atoms in the conventional cell
Cell: a = 5.495 Å, b = 9.002 Å, c = 9.043 Å, α = 67.53 °, β = 83.94 °, γ = 84.17 °
Mg ×1 at 0.2733 0.8088 0.8421; neighbours 6 O at 2.01–2.33 Å
Ti ×1 at 0.6944 0.1697 0.1746; neighbours 6 O at 1.90–2.16 Å
Ti ×1 at 0.8443 0.0698 0.6069; neighbours 6 O at 1.89–2.10 Å, 2 Ni at 2.45–2.64 Å
Ti ×1 at 0.7816 0.5678 0.0769; neighbours 6 O at 1.85–2.12 Å
Ti ×1 at 0.2840 0.5637 0.5863; neighbours 6 O at 1.86–2.11 Å
Ti ×1 at 0.6969 0.4164 0.4379; neighbours 6 O at 1.85–2.10 Å
Ti ×1 at 0.2016 0.4130 0.9414; neighbours 6 O at 1.84–2.14 Å
Ti ×1 at 0.1540 0.9094 0.4051; neighbours 6 O at 1.81–2.19 Å, 2 Ni at 2.49–2.63 Å
Ti ×1 at 0.6730 0.9197 0.9471; neighbours 6 O at 1.84–2.23 Å
Ni ×1 at 0.2887 0.0661 0.0800; neighbours 6 O at 1.99–2.21 Å
Ni ×1 at 0.1847 0.6608 0.1845; neighbours 6 O at 2.00–2.14 Å
Ni ×1 at 0.2172 0.1732 0.6944; neighbours 6 O at 1.95–2.30 Å, 1 Ti at 2.64 Å
Ni ×1 at 0.2921 0.3218 0.3347; neighbours 6 O at 2.02–2.22 Å
Ni ×1 at 0.6893 0.6621 0.6879; neighbours 6 O at 2.02–2.20 Å
Ni ×1 at 0.7949 0.3204 0.8344; neighbours 6 O at 2.04–2.10 Å
Ni ×1 at 0.7761 0.8004 0.3314; neighbours 6 O at 1.97–2.37 Å, 1 Ti at 2.63 Å
Ni ×1 at 0.4950 0.9902 0.5130; neighbours 6 O at 1.99–2.06 Å, 2 Ti at 2.45–2.49 Å
O ×1 at 0.6469 0.3746 0.2308; neighbours 3 Ti at 1.92–2.10 Å, 1 Ni at 2.09 Å
O ×1 at 0.8340 0.0255 0.3964; neighbours 3 Ti at 1.95–2.11 Å, 2 Ni at 2.03–2.37 Å
O ×1 at 0.9888 0.2178 0.0400; neighbours 2 Ti at 1.90–2.06 Å, 2 Ni at 2.00–2.09 Å
O ×1 at 0.9889 0.2764 0.4881; neighbours 2 Ti at 1.92–1.96 Å, 2 Ni at 2.02–2.20 Å
O ×1 at 0.1419 0.4635 0.1245; neighbours 2 Ti at 1.87–2.12 Å, 2 Ni at 2.05–2.09 Å
O ×1 at 0.1492 0.3770 0.7327; neighbours 2 Ti at 1.86–2.09 Å, 2 Ni at 1.99–2.09 Å
O ×1 at 0.1324 0.8629 0.2292; neighbours 1 Ti at 1.81 Å, 3 Ni at 2.00–2.11 Å
O ×1 at 0.3413 0.1060 0.3010; neighbours 2 Ti at 1.99–2.16 Å, 3 Ni at 2.03–2.21 Å
O ×1 at 0.3543 0.0117 0.8856; neighbours 1 Ti at 1.90 Å, 2 Ni at 1.95–1.99 Å, 1 Mg at 2.11 Å
O ×1 at 0.3435 0.5175 0.3983; neighbours 2 Ti at 1.89–2.07 Å, 2 Ni at 2.09 Å
O ×1 at 0.5221 0.2027 0.5408; neighbours 3 Ni at 2.03–2.22 Å, 2 Ti at 2.04–2.08 Å
O ×1 at 0.5009 0.7095 0.0372; neighbours 2 Ti at 1.87–2.04 Å, 1 Ni at 2.05 Å, 1 Mg at 2.12 Å
O ×1 at 0.4811 0.2768 0.9818; neighbours 2 Ti at 1.84–2.06 Å, 2 Ni at 2.04–2.10 Å
O ×1 at 0.4673 0.7788 0.4803; neighbours 2 Ti at 2.01–2.11 Å, 3 Ni at 2.03–2.20 Å
O ×1 at 0.6398 0.4643 0.6241; neighbours 2 Ti at 1.88–2.07 Å, 2 Ni at 2.06–2.12 Å
O ×1 at 0.6451 0.9617 0.1320; neighbours 2 Ti at 1.84–2.10 Å, 2 Ni at 1.98–2.10 Å
O ×1 at 0.6628 0.8788 0.7197; neighbours 2 Ti at 1.95–2.23 Å, 2 Ni at 2.02–2.07 Å, 1 Mg at 2.33 Å
O ×1 at 0.8456 0.1056 0.7995; neighbours 2 Ti at 1.89–1.96 Å, 2 Ni at 2.06–2.20 Å
O ×1 at 0.8345 0.5993 0.2907; neighbours 2 Ti at 1.85–2.11 Å, 2 Ni at 1.97–2.09 Å
O ×1 at 0.8379 0.5199 0.8941; neighbours 2 Ti at 1.85–2.14 Å, 2 Ni at 2.02–2.10 Å
O ×1 at 0.9974 0.7062 0.5364; neighbours 2 Ti at 1.90–1.99 Å, 2 Ni at 2.03–2.17 Å
O ×1 at 0.9618 0.7682 0.9855; neighbours 2 Ti at 1.95–1.99 Å, 1 Mg at 2.01 Å, 1 Ni at 2.14 Å
O ×1 at 0.1606 0.9610 0.6229; neighbours 2 Ti at 1.90–2.19 Å, 2 Ni at 1.99–2.30 Å, 1 Mg at 2.05 Å
O ×1 at 0.3325 0.6052 0.7903; neighbours 2 Ti at 1.90–2.06 Å, 1 Mg at 2.05 Å, 1 Ni at 2.10 Å
Volume 410.1 Å³ per formula unit, formation energy -9647 kJ/mol